## Relaxed crystal structures (computed, machine-learned potential, ±5 kJ/mol per atom)

DyN3O10
Space group P-1 (No. 2), 28 atoms in the conventional cell
Cell: a = 7.109 Å, b = 7.890 Å, c = 7.967 Å, α = 66.30 °, β = 66.07 °, γ = 67.97 °
Dy ×2 at 0.5502 0.4389 0.2583; neighbours 9 O at 2.31–2.58 Å
N ×2 at 0.9412 0.1852 0.2706; neighbours 3 O at 1.20–1.29 Å
N ×2 at 0.5512 0.8051 0.2493; neighbours 3 O at 1.19–1.32 Å
N ×2 at 0.1438 0.6437 0.1868; neighbours 3 O at 1.19–1.31 Å
O ×2 at 0.2853 0.2282 0.4150; neighbours 1 Dy at 2.58 Å
O ×2 at 0.7770 0.1353 0.2967; neighbours 1 N at 1.28 Å, 1 Dy at 2.31 Å
O ×2 at 0.9100 0.3648 0.2407; neighbours 1 N at 1.29 Å, 1 Dy at 2.36 Å
O ×2 at 0.1103 0.0731 0.2732; neighbours 1 N at 1.20 Å
O ×2 at 0.5345 0.6562 0.4039; neighbours 1 N at 1.32 Å, 2 Dy at 2.36–2.38 Å
O ×2 at 0.5715 0.7691 0.1023; neighbours 1 N at 1.25 Å, 1 Dy at 2.43 Å
O ×2 at 0.5489 0.9539 0.2558; neighbours 1 N at 1.19 Å
O ×2 at 0.3119 0.5625 0.0685; neighbours 1 N at 1.31 Å, 2 Dy at 2.38–2.40 Å
O ×2 at 0.1699 0.6109 0.3445; neighbours 1 N at 1.25 Å, 1 Dy at 2.47 Å
O ×2 at 0.9860 0.7384 0.1421; neighbours 1 N at 1.19 Å
Volume 180.9 Å³ per formula unit, formation energy -985 kJ/mol

---

La2TlIn
Space group Fm-3m (No. 225), 16 atoms in the conventional cell
Cell: a = 7.846 Å
La ×8 at 0.2500 0.7500 0.7500; neighbours 4 In at 3.40 Å, 4 Tl at 3.40 Å, 6 La at 3.92 Å
Tl ×4 at 0.5000 0.0000 0.5000; neighbours 8 La at 3.40 Å
In ×4 at 0.0000 0.0000 0.5000; neighbours 8 La at 3.40 Å
Volume 120.8 Å³ per formula unit, formation energy -229 kJ/mol